# Crystal structures (calculated, machine-learned potential, ±0.7 kcal/mol per atom)

### Na8CaSn3Si5SO24
Space group P1 (No. 1), 126 atoms in the conventional cell
Cell: a = 9.016 Å, b = 9.044 Å, c = 21.990 Å, α = 90.09 °, β = 90.46 °, γ = 119.86 °
Na: neighbours 6 to 8 O at 2.22–3.04 Å
Ca: neighbours 6 to 7 O at 2.17–2.77 Å
Si: neighbours 4 O at 1.57–1.68 Å
Sn: neighbours 6 O at 1.95–2.43 Å
S: neighbours 4 O at 1.45–1.49 Å
O: neighbours 0 to 1 S at 1.45–1.49 Å, 0 to 1 Ca at 2.17–2.77 Å, 1 to 4 Na at 2.22–3.04 Å, 0 to 1 Si at 1.57–1.68 Å, 0 to 1 Sn at 1.95–2.43 Å
Volume 518.3 Å³ per formula unit, formation energy −2422 kcal/mol

### Na2Ca2Sn6Si3S9O48
Space group P1 (No. 1), 210 atoms in the conventional cell
Cell: a = 8.572 Å, b = 14.669 Å, c = 22.750 Å, α = 89.86 °, β = 89.93 °, γ = 89.90 °
Na: neighbours 6 to 7 O at 2.22–2.99 Å
Ca: neighbours 6 to 7 O at 2.11–3.09 Å
Si: neighbours 4 O at 1.56–1.67 Å
Sn: neighbours 6 O at 1.88–2.31 Å
S: neighbours 4 O at 1.43–1.53 Å
O: neighbours 0 to 1 Si at 1.56–1.67 Å, 0 to 1 Ca at 2.11–3.09 Å, 0 to 1 Na at 2.22–2.99 Å, 0 to 1 Sn at 1.88–2.31 Å, 0 to 1 S at 1.43–1.53 Å
Volume 953.6 Å³ per formula unit, formation energy −3186 kcal/mol

### Na6Ca2Sn2Si3S3O24
Space group P1 (No. 1), 120 atoms in the conventional cell
Cell: a = 8.952 Å, b = 9.006 Å, c = 22.636 Å, α = 90.07 °, β = 91.19 °, γ = 119.49 °
Na: neighbours 5 to 8 O at 2.23–3.04 Å
Ca: neighbours 6 to 8 O at 2.19–3.12 Å
Si: neighbours 4 O at 1.58–1.70 Å
Sn: neighbours 5 to 6 O at 1.92–2.65 Å
S: neighbours 4 O at 1.43–1.54 Å
O: neighbours 0 to 1 Si at 1.58–1.70 Å, 0 to 1 Ca at 2.19–3.12 Å, 0 to 3 Na at 2.23–3.04 Å, 0 to 1 S at 1.43–1.54 Å, 0 to 1 Sn at 1.92–2.65 Å
Volume 529.4 Å³ per formula unit, formation energy −2157 kcal/mol

### Na6Ca2Sn6Si5S7O48
Space group P1 (No. 1), 222 atoms in the conventional cell
Cell: a = 8.674 Å, b = 14.855 Å, c = 22.746 Å, α = 90.56 °, β = 90.32 °, γ = 90.35 °
Na: neighbours 5 to 8 O at 2.22–3.05 Å
Ca: neighbours 6 to 7 O at 2.11–2.88 Å
Si: neighbours 4 O at 1.56–1.69 Å
Sn: neighbours 6 O at 1.89–2.33 Å
S: neighbours 4 O at 1.42–1.51 Å
O: neighbours 0 to 1 S at 1.42–1.51 Å, 0 to 1 Sn at 1.89–2.33 Å, 0 to 1 Si at 1.56–1.69 Å, 0 to 3 Na at 2.22–3.05 Å, 0 to 1 Ca at 2.11–2.88 Å
Volume 976.9 Å³ per formula unit, formation energy −3635 kcal/mol

### Na10Ca2Sn6Si7S5O48
Space group P1 (No. 1), 234 atoms in the conventional cell
Cell: a = 8.885 Å, b = 15.392 Å, c = 22.192 Å, α = 89.60 °, β = 89.94 °, γ = 89.90 °
Na: neighbours 5 to 9 O at 2.21–3.04 Å
Ca: neighbours 6 to 7 O at 2.16–3.08 Å
Si: neighbours 4 O at 1.57–1.67 Å
Sn: neighbours 6 O at 1.93–2.50 Å
S: neighbours 4 O at 1.43–1.51 Å
O: neighbours 0 to 1 S at 1.43–1.51 Å, 0 to 1 Sn at 1.93–2.50 Å, 0 to 3 Na at 2.21–3.04 Å, 0 to 1 Si at 1.57–1.67 Å, 0 to 1 Ca at 2.16–3.08 Å
Volume 1011.7 Å³ per formula unit, formation energy −4155 kcal/mol

### Na6Ca4Ta2Si3S6O36
Space group P3c1 (No. 158), 114 atoms in the conventional cell
Cell: a = 9.004 Å, c = 22.695 Å
Na ×6 at 0.0002 0.6927 0.9190; neighbours 7 O at 2.23–2.86 Å
Na ×2 at 0.0000 0.0000 0.4885; neighbours 6 O at 2.49–2.58 Å
Na ×2 at 0.6667 0.3333 0.8254; neighbours 6 O at 2.45–2.81 Å
Na ×2 at 0.3333 0.6667 0.1670; neighbours 6 O at 2.44–2.68 Å
Ca ×2 at 0.0000 0.0000 0.3403; neighbours 6 O at 2.25–2.33 Å
Ca ×2 at 0.0000 0.0000 0.6462; neighbours 6 O at 2.36–2.41 Å
Ca ×2 at 0.6667 0.3333 0.6842; neighbours 6 O at 2.24–2.31 Å
Ca ×2 at 0.3333 0.6667 0.0213; neighbours 6 O at 2.19–2.42 Å
Ta ×2 at 0.6667 0.3333 0.9762; neighbours 6 O at 1.91–2.04 Å
Ta ×2 at 0.3333 0.6667 0.3214; neighbours 6 O at 1.87–2.15 Å
Si ×6 at 0.6301 0.6675 0.9181; neighbours 4 O at 1.56–1.71 Å
S ×6 at 0.3101 0.9847 0.2563; neighbours 4 O at 1.45–1.50 Å
S ×6 at 0.9472 0.3137 0.5804; neighbours 4 O at 1.45–1.53 Å
O ×6 at 0.2461 0.9925 0.3145; neighbours 1 S at 1.46 Å, 1 Ca at 2.33 Å, 1 Na at 2.43 Å
O ×6 at 0.7843 0.9818 0.7098; neighbours 1 S at 1.45 Å, 1 Ca at 2.36 Å
O ×6 at 0.8392 0.2705 0.6322; neighbours 1 S at 1.45 Å, 1 Ca at 2.24 Å
O ×6 at 0.4699 0.3092 0.0276; neighbours 1 S at 1.53 Å, 1 Ta at 2.04 Å, 1 Na at 2.86 Å
O ×6 at 0.5630 0.7358 0.9689; neighbours 1 Si at 1.56 Å, 1 Ca at 2.19 Å, 1 Na at 2.35 Å
O ×6 at 0.1332 0.6275 0.3601; neighbours 1 Si at 1.71 Å, 1 Ta at 1.87 Å, 1 Na at 2.84 Å
O ×6 at 0.9722 0.7965 0.4039; neighbours 1 Si at 1.57 Å, 3 Na at 2.23–2.65 Å, 1 Ca at 2.25 Å
O ×6 at 0.9940 0.1827 0.5696; neighbours 1 S at 1.46 Å, 1 Ca at 2.41 Å, 1 Na at 2.49 Å
O ×6 at 0.6409 0.1272 0.7502; neighbours 1 S at 1.47 Å, 1 Ca at 2.31 Å, 1 Na at 2.45 Å
O ×6 at 0.6107 0.4732 0.9283; neighbours 1 Si at 1.68 Å, 1 Ta at 1.91 Å, 2 Na at 2.38–2.81 Å
O ×6 at 0.3886 0.4847 0.0852; neighbours 1 S at 1.45 Å, 1 Ca at 2.42 Å, 1 Na at 2.68 Å
O ×6 at 0.3135 0.8196 0.2525; neighbours 1 S at 1.50 Å, 1 Ta at 2.15 Å, 1 Na at 2.44 Å
Volume 796.7 Å³ per formula unit, formation energy −3220 kcal/mol